Relaxed crystal structures (computed, ±3 kJ/mol per atom)

Cd4FeS5
Space group Cm (No. 8), 40 atoms in the conventional cell
Cell: a = 35.236 Å, b = 4.079 Å, c = 6.623 Å, β = 90.30 °
Cd ×2 at 0.4294 0.5000 0.4973
Cd ×2 at 0.3317 0.0000 0.5027
Cd ×2 at 0.2346 0.5000 0.5052
Cd ×2 at 0.1331 0.0000 0.5003
Cd ×2 at 0.0314 0.5000 0.4996
Cd ×2 at 0.4616 0.0000 0.9961
Cd ×2 at 0.1702 0.5000 0.9983
Cd ×2 at 0.0659 0.0000 0.9972
Fe ×2 at 0.3621 0.5000 0.9970
Fe ×2 at 0.2683 0.0000 0.9991
S ×2 at 0.4255 0.5000 0.8778
S ×2 at 0.3324 0.0000 0.8859
S ×2 at 0.2391 0.5000 0.8872
S ×2 at 0.1341 0.0000 0.8808
S ×2 at 0.0300 0.5000 0.8797
S ×2 at 0.4640 0.0000 0.3767
S ×2 at 0.3632 0.5000 0.3551
S ×2 at 0.2656 0.0000 0.3573
S ×2 at 0.1673 0.5000 0.3788
S ×2 at 0.0658 0.0000 0.3778
Volume 238.0 Å³ per formula unit, formation energy -697 kJ/mol

Na9Zn4Ta2P9O36
Space group P1 (No. 1), 360 atoms in the conventional cell
Cell: a = 8.862 Å, b = 21.640 Å, c = 23.271 Å, α = 90.16 °, β = 100.90 °, γ = 90.02 °
Na: neighbours 5 to 9 O at 2.20–3.05 Å
Ta: neighbours 6 O at 1.87–2.08 Å
Zn: neighbours 5 to 6 O at 1.92–2.28 Å
P: neighbours 4 O at 1.48–1.61 Å
O: neighbours 1 P at 1.48–1.61 Å, 0 to 1 Zn at 1.92–2.28 Å, 0 to 3 Na at 2.20–3.05 Å, 0 to 1 Ta at 1.87–2.08 Å
Volume 730.4 Å³ per formula unit, formation energy -14655 kJ/mol

Mn6O5F7
Space group P1 (No. 1), 36 atoms in the conventional cell
Cell: a = 4.596 Å, b = 5.636 Å, c = 15.255 Å, α = 90.14 °, β = 91.88 °, γ = 92.54 °
Mn ×1 at 0.9994 0.8355 0.5931
Mn ×1 at 0.9566 0.1756 0.7559
Mn ×1 at 0.0023 0.8604 0.9275
Mn ×1 at 0.0503 0.8438 0.2508
Mn ×1 at 0.0512 0.1540 0.4201
Mn ×1 at 0.0553 0.1622 0.0854
Mn ×1 at 0.4842 0.6403 0.4078
Mn ×1 at 0.5070 0.6590 0.0725
Mn ×1 at 0.4820 0.6601 0.7427
Mn ×1 at 0.5110 0.3900 0.9155
Mn ×1 at 0.4737 0.3369 0.5841
Mn ×1 at 0.5137 0.3264 0.2495
O ×1 at 0.2009 0.8706 0.6983
O ×1 at 0.2599 0.8681 0.3546
O ×1 at 0.2238 0.9119 0.0297
O ×1 at 0.2258 0.0921 0.5401
O ×1 at 0.2508 0.1015 0.1948
O ×1 at 0.2960 0.3929 0.3445
O ×1 at 0.2983 0.4136 0.0202
O ×1 at 0.7386 0.6407 0.9747
O ×1 at 0.6804 0.4159 0.8075
O ×1 at 0.6910 0.6071 0.6370
F ×1 at 0.2293 0.1316 0.8724
F ×1 at 0.2457 0.6448 0.8519
F ×1 at 0.2205 0.3855 0.6866
F ×1 at 0.2343 0.5756 0.5197
F ×1 at 0.2974 0.6047 0.1796
F ×1 at 0.7053 0.3860 0.4662
F ×1 at 0.7639 0.3502 0.1457
F ×1 at 0.7757 0.5976 0.2948
F ×1 at 0.7469 0.9024 0.8249
F ×1 at 0.7585 0.8551 0.4751
F ×1 at 0.7234 0.1106 0.6389
F ×1 at 0.7808 0.1478 0.9842
F ×1 at 0.7833 0.8556 0.1455
F ×1 at 0.7832 0.0945 0.3080
Volume 197.3 Å³ per formula unit, formation energy -4164 kJ/mol

CsEuO3
Space group P4/mmm (No. 123), 5 atoms in the conventional cell
Cell: a = 4.680 Å, c = 4.426 Å
Cs ×1 at 0.0000 0.0000 0.0000
Eu ×1 at 0.5000 0.5000 0.5000
O ×2 at 0.0000 0.5000 0.5000
O ×1 at 0.5000 0.5000 0.0000
Volume 97.0 Å³ per formula unit, formation energy -848 kJ/mol
Same arrangement of atoms: RbAlO3

CsSeBr3
Space group P2_1 (No. 4), 10 atoms in the conventional cell
Cell: a = 5.220 Å, b = 9.083 Å, c = 7.725 Å, β = 98.48 °
Cs ×2 at 0.1925 0.2491 0.1530
Se ×2 at 0.0305 0.9829 0.4890
Br ×2 at 0.3154 0.0163 0.7902
Br ×2 at 0.2830 0.4836 0.8006
Br ×2 at 0.7490 0.2682 0.5797
Volume 181.1 Å³ per formula unit, formation energy -420 kJ/mol

LiMn2P3O12
Space group R-3c (No. 167), 108 atoms in the conventional cell
Cell: a = 8.304 Å, c = 20.198 Å
Li ×6 at 0.6667 0.3333 0.3333
Mn ×12 at 0.3333 0.6667 0.0274
P ×18 at 0.7117 0.7117 0.2500
O ×36 at 0.1403 0.6586 0.3537
O ×36 at 0.5176 0.6912 0.2457
Volume 201.0 Å³ per formula unit, formation energy -3912 kJ/mol
Same arrangement of atoms: NaHf2P3O12, NaTi2P3O12, LiZr2P3O12, NaZr2As3O12

* * *

Relaxed crystal structures (±0.7 kcal/mol per atom)

CaW2O4
Space group P1 (No. 1), 42 atoms in the conventional cell
Cell: a = 6.029 Å, b = 6.089 Å, c = 15.481 Å, α = 87.83 °, β = 85.52 °, γ = 65.01 °
Ca ×1 at 0.1578 0.6183 0.0475; neighbours 5 O at 2.19–2.73 Å
Ca ×1 at 0.5076 0.0424 0.3620; neighbours 6 O at 2.14–2.50 Å
Ca ×1 at 0.5590 0.9451 0.9894; neighbours 6 O at 2.23–2.46 Å
Ca ×1 at 0.8269 0.3575 0.8069; neighbours 6 O at 2.16–2.65 Å
Ca ×1 at 0.1266 0.6697 0.3031; neighbours 7 O at 2.16–2.79 Å
Ca ×1 at 0.5458 0.0912 0.6093; neighbours 6 O at 2.15–2.83 Å
W ×1 at 0.6222 0.1529 0.1642; neighbours 6 O at 2.06–2.20 Å, 2 W at 2.68–2.72 Å
W ×1 at 0.6470 0.5748 0.1883; neighbours 5 O at 2.08–2.35 Å, 2 W at 2.55–2.68 Å
W ×1 at 0.0033 0.5274 0.5015; neighbours 6 O at 2.05–2.32 Å, 2 W at 2.58–2.61 Å
W ×1 at 0.0881 0.1107 0.1713; neighbours 5 O at 1.99–2.21 Å, 2 W at 2.43–2.72 Å
W ×1 at 0.7887 0.3762 0.3338; neighbours 6 O at 2.07–2.17 Å, 2 W at 2.55–2.72 Å
W ×1 at 0.0338 0.0864 0.5026; neighbours 6 O at 2.08–2.17 Å, 1 W at 2.61 Å
W ×1 at 0.3214 0.8512 0.8110; neighbours 6 O at 2.11–2.27 Å, 3 W at 2.63–2.75 Å
W ×1 at 0.5679 0.5520 0.4919; neighbours 6 O at 2.07–2.19 Å, 2 W at 2.58–2.72 Å
W ×1 at 0.8970 0.8253 0.8039; neighbours 6 O at 2.04–2.15 Å, 2 W at 2.51–2.64 Å
W ×1 at 0.1886 0.7174 0.6712; neighbours 6 O at 1.99–2.25 Å, 2 W at 2.51–2.63 Å
W ×1 at 0.3538 0.2867 0.8229; neighbours 6 O at 2.05–2.18 Å, 1 W at 2.75 Å
W ×1 at 0.9554 0.2270 0.0259; neighbours 3 O at 1.80–2.37 Å, 1 W at 2.43 Å
O ×1 at 0.3020 0.2155 0.0917; neighbours 3 W at 1.99–2.37 Å, 2 Ca at 2.30–2.32 Å
O ×1 at 0.4383 0.9794 0.2341; neighbours 3 W at 2.06–2.35 Å, 1 Ca at 2.14 Å
O ×1 at 0.7574 0.8053 0.1099; neighbours 2 W at 2.10 Å, 2 Ca at 2.24–2.34 Å
O ×1 at 0.2755 0.7536 0.1561; neighbours 2 W at 1.99–2.13 Å, 2 Ca at 2.19–2.50 Å
O ×1 at 0.9995 0.4357 0.2314; neighbours 3 W at 2.06–2.08 Å, 1 Ca at 2.24 Å
O ×1 at 0.7750 0.6825 0.4033; neighbours 3 W at 2.05–2.16 Å, 2 Ca at 2.21–2.50 Å
O ×1 at 0.4866 0.3871 0.2692; neighbours 3 W at 2.08–2.12 Å, 2 Ca at 2.16–2.46 Å
O ×1 at 0.6352 0.2871 0.0352; neighbours 2 W at 1.80–2.14 Å, 2 Ca at 2.45–2.73 Å
O ×1 at 0.1196 0.2765 0.3997; neighbours 3 W at 2.09–2.15 Å, 2 Ca at 2.21–2.79 Å
O ×1 at 0.8220 0.3698 0.5860; neighbours 3 W at 2.08–2.12 Å, 1 Ca at 2.83 Å
O ×1 at 0.8659 0.0408 0.2684; neighbours 3 W at 2.09–2.17 Å, 2 Ca at 2.21–2.50 Å
O ×1 at 0.6964 0.2026 0.4454; neighbours 3 W at 2.07–2.15 Å, 2 Ca at 2.27–2.78 Å
O ×1 at 0.3533 0.8765 0.5652; neighbours 3 W at 2.10–2.25 Å, 1 Ca at 2.24 Å
O ×1 at 0.0280 0.0397 0.7282; neighbours 3 W at 1.99–2.15 Å, 1 Ca at 2.16 Å
O ×1 at 0.9286 0.8427 0.5777; neighbours 3 W at 2.10–2.15 Å, 1 Ca at 2.19 Å
O ×1 at 0.2131 0.7406 0.4362; neighbours 3 W at 2.17–2.32 Å, 1 Ca at 2.27 Å
O ×1 at 0.1771 0.6369 0.8877; neighbours 3 W at 2.11–2.18 Å, 1 Ca at 2.47 Å
O ×1 at 0.4779 0.5138 0.7433; neighbours 3 W at 2.05–2.14 Å, 1 Ca at 2.21 Å
O ×1 at 0.3166 0.4599 0.5724; neighbours 3 W at 2.09–2.14 Å, 1 Ca at 2.16 Å
O ×1 at 0.0755 0.4910 0.7400; neighbours 3 W at 2.02–2.11 Å, 1 Ca at 2.17 Å
O ×1 at 0.6837 0.1209 0.8777; neighbours 2 W at 2.04 Å, 2 Ca at 2.19–2.24 Å
O ×1 at 0.5570 0.9872 0.7440; neighbours 3 W at 2.09–2.13 Å, 1 Ca at 2.15 Å
O ×1 at 0.1750 0.1397 0.9153; neighbours 3 W at 2.02–2.27 Å, 2 Ca at 2.46–2.65 Å
O ×1 at 0.6497 0.7028 0.8752; neighbours 2 W at 2.11–2.15 Å, 2 Ca at 2.18–2.23 Å
Volume 85.6 Å³ per formula unit, formation energy −317 kcal/mol

Bi3TiNbO9
Space group P1 (No. 1), 14 atoms in the conventional cell
Cell: a = 3.833 Å, b = 3.963 Å, c = 12.671 Å, α = 98.48 °, β = 98.57 °, γ = 90.54 °
Ti ×1 at 0.8975 0.8938 0.8234; neighbours 6 O at 1.80–2.20 Å
Nb ×1 at 0.0734 0.0867 0.1743; neighbours 6 O at 1.83–2.21 Å
Bi ×1 at 0.7616 0.6316 0.4091; neighbours 6 O at 2.15–2.92 Å
Bi ×1 at 0.3881 0.2053 0.6107; neighbours 6 O at 2.15–2.87 Å
Bi ×1 at 0.4904 0.3928 0.9820; neighbours 7 O at 2.16–2.92 Å
O ×1 at 0.5550 0.1406 0.1431; neighbours 2 Nb at 1.96–1.99 Å, 1 Bi at 2.38 Å
O ×1 at 0.8948 0.4519 0.8418; neighbours 2 Ti at 1.80–2.19 Å, 2 Bi at 2.56–2.71 Å
O ×1 at 0.4073 0.9720 0.8507; neighbours 2 Ti at 1.95–1.98 Å, 1 Bi at 2.16 Å
O ×1 at 0.0601 0.6201 0.1592; neighbours 2 Nb at 1.83–2.15 Å, 1 Bi at 2.92 Å
O ×1 at 0.1321 0.2038 0.3214; neighbours 1 Nb at 1.83 Å, 2 Bi at 2.47–2.92 Å
O ×1 at 0.8101 0.8702 0.6787; neighbours 1 Ti at 1.80 Å, 2 Bi at 2.26–2.87 Å
O ×1 at 0.9791 0.0857 0.9977; neighbours 1 Ti at 2.20 Å, 1 Nb at 2.21 Å, 2 Bi at 2.24–2.35 Å
O ×1 at 0.2780 0.7258 0.5053; neighbours 4 Bi at 2.15–2.62 Å
O ×1 at 0.7725 0.2197 0.5026; neighbours 4 Bi at 2.15–2.55 Å
Volume 188.2 Å³ per formula unit, formation energy −676 kcal/mol

Ca5S3O12F
Space group P6_3/m (No. 176), 42 atoms in the conventional cell
Cell: a = 9.398 Å, c = 6.925 Å
Ca ×6 at 0.2382 0.9810 0.7500; neighbours 1 F at 2.33 Å, 6 O at 2.35–2.51 Å
Ca ×4 at 0.6667 0.3333 0.5002; neighbours 9 O at 2.36–2.92 Å
S ×6 at 0.9954 0.6009 0.7500; neighbours 4 O at 1.52–1.68 Å
O ×6 at 0.1393 0.5442 0.7500; neighbours 1 S at 1.68 Å, 3 Ca at 2.35 Å
O ×6 at 0.4580 0.2574 0.7500; neighbours 1 S at 1.64 Å, 3 Ca at 2.38–2.44 Å
O ×12 at 0.0556 0.7167 0.5775; neighbours 1 S at 1.52 Å, 3 Ca at 2.42–2.92 Å
F ×2 at 0.0000 0.0000 0.7500; neighbours 3 Ca at 2.33 Å
Volume 264.9 Å³ per formula unit, formation energy −1141 kcal/mol

MgZn2Ni4O8
Space group P1 (No. 1), 15 atoms in the conventional cell
Cell: a = 5.579 Å, b = 5.709 Å, c = 5.863 Å, α = 118.80 °, β = 102.93 °, γ = 104.99 °
Mg ×1 at 0.1612 0.1310 0.4994; neighbours 6 O at 2.05–2.09 Å
Zn ×1 at 0.7512 0.9303 0.8125; neighbours 5 O at 1.95–2.26 Å
Zn ×1 at 0.1593 0.6295 0.9899; neighbours 6 O at 2.04–2.16 Å
Ni ×1 at 0.1773 0.6381 0.5000; neighbours 6 O at 2.04–2.17 Å
Ni ×1 at 0.6179 0.3583 0.2181; neighbours 6 O at 1.98–2.24 Å
Ni ×1 at 0.6579 0.3683 0.7284; neighbours 6 O at 1.88–2.30 Å
Ni ×1 at 0.6599 0.8883 0.2615; neighbours 6 O at 1.88–2.29 Å
O ×1 at 0.4320 0.1016 0.7788; neighbours 3 Ni at 1.90–2.13 Å, 1 Mg at 2.07 Å, 1 Zn at 2.26 Å
O ×1 at 0.4161 0.6084 0.2799; neighbours 3 Ni at 1.88–2.04 Å, 1 Zn at 2.04 Å
O ×1 at 0.4279 0.5792 0.7742; neighbours 3 Ni at 1.95–2.29 Å, 1 Mg at 2.08 Å, 2 Zn at 2.16–2.20 Å
O ×1 at 0.8979 0.6833 0.2160; neighbours 4 Ni at 1.97–2.30 Å, 1 Mg at 2.08 Å, 1 Zn at 2.16 Å
O ×1 at 0.4258 0.0783 0.2949; neighbours 3 Ni at 1.89–2.06 Å, 1 Mg at 2.09 Å, 1 Zn at 2.10 Å
O ×1 at 0.8916 0.1795 0.6913; neighbours 2 Ni at 1.88–2.04 Å, 2 Zn at 1.95–2.10 Å, 1 Mg at 2.07 Å
O ×1 at 0.8977 0.1712 0.2301; neighbours 3 Ni at 1.92–2.17 Å, 1 Zn at 1.96 Å, 1 Mg at 2.05 Å
O ×1 at 0.8950 0.6340 0.6833; neighbours 3 Ni at 1.90–2.24 Å, 2 Zn at 1.95–2.07 Å
Volume 144.1 Å³ per formula unit, formation energy −499 kcal/mol